Crystal structures (calculated, ±0.05 eV per atom)

Sr3Ir2N4
Space group Pnma (No. 62), 36 atoms in the conventional cell
Cell: a = 6.215 Å, b = 10.357 Å, c = 8.926 Å
Sr ×4 at 0.3418 0.7500 0.1739
Sr ×8 at 0.5518 0.4093 0.1614
Ir ×8 at 0.5593 0.1194 0.4978
N ×8 at 0.7269 0.9699 0.4247
N ×4 at 0.3681 0.2500 0.3974
N ×4 at 0.8156 0.2500 0.4998
Volume 143.6 Å³ per formula unit, formation energy −2.18 eV per formula unit

Sr3Ir2N4
Space group C2 (No. 5), 36 atoms in the conventional cell
Cell: a = 11.205 Å, b = 9.362 Å, c = 5.511 Å, β = 92.37 °
Sr ×4 at 0.6198 0.3402 0.8056
Sr ×4 at 0.3839 0.6451 0.7015
Sr ×2 at 0.5000 0.0932 0.5000
Sr ×2 at 0.5000 0.9068 0.0000
Ir ×4 at 0.2710 0.8695 0.3285
Ir ×4 at 0.7351 0.1003 0.1669
N ×4 at 0.6016 0.3603 0.3025
N ×4 at 0.3824 0.7025 0.2226
N ×4 at 0.3363 0.9245 0.6740
N ×4 at 0.6691 0.0578 0.8283
Volume 144.4 Å³ per formula unit, formation energy −1.12 eV per formula unit

SrIrN2
Space group P2_1/c (No. 14), 16 atoms in the conventional cell
Cell: a = 6.065 Å, b = 8.156 Å, c = 5.208 Å, β = 108.66 °
Sr ×4 at 0.3289 0.9031 0.6584
Ir ×4 at 0.1161 0.3554 0.5387
N ×4 at 0.2185 0.9027 0.1029
N ×4 at 0.2811 0.3142 0.9352
Volume 61.0 Å³ per formula unit, formation energy 0.15 eV per formula unit

Sr4IrN4
Space group P-1 (No. 2), 18 atoms in the conventional cell
Cell: a = 6.204 Å, b = 6.284 Å, c = 8.957 Å, α = 88.88 °, β = 71.69 °, γ = 74.02 °
Sr ×2 at 0.7201 0.7999 0.8551
Sr ×2 at 0.1595 0.7054 0.0105
Sr ×2 at 0.0061 0.7543 0.3938
Sr ×2 at 0.5974 0.2337 0.3773
Ir ×2 at 0.5669 0.7318 0.2454
N ×2 at 0.3006 0.9823 0.3836
N ×2 at 0.7374 0.9661 0.1375
N ×2 at 0.4094 0.5298 0.2110
N ×2 at 0.1215 0.4994 0.7707
Volume 158.9 Å³ per formula unit, formation energy −3.40 eV per formula unit